Numbers of N neighbours of H, 13740 sites with N alone (computed, machine-learned potential)

neighbours  share
1           100%

Numbers of O neighbours of H, 27705 sites with O alone

- 1: share 100%

Numbers of Cl neighbours of Hf, 23 sites with Cl alone

neighbours,share
6,100%